Crystal structures (computed, ±5 kJ/mol per atom)

### Mg6CdAl
Space group Amm2 (No. 38), 16 atoms in the conventional cell
Cell: a = 5.023 Å, b = 6.363 Å, c = 10.654 Å
Mg ×4 at 0.0000 0.7495 0.0850; neighbours 2 Al at 3.08–3.12 Å, 2 Cd at 3.09–3.11 Å, 8 Mg at 3.10–3.19 Å
Mg ×4 at 0.5000 0.7524 0.9139; neighbours 8 Mg at 3.06–3.21 Å, 2 Al at 3.09 Å, 2 Cd at 3.10 Å
Mg ×2 at 0.5000 0.5000 0.1678; neighbours 10 Mg at 3.06–3.18 Å, 2 Al at 3.07 Å
Mg ×2 at 0.5000 0.5000 0.6669; neighbours 2 Cd at 3.08 Å, 10 Mg at 3.08–3.18 Å
Al ×2 at 0.0000 0.5000 0.3332; neighbours 10 Mg at 3.07–3.12 Å, 2 Cd at 3.18 Å
Cd ×2 at 0.0000 0.5000 0.8340; neighbours 10 Mg at 3.08–3.11 Å, 2 Al at 3.18 Å
Volume 170.2 Å³ per formula unit, formation energy -2 kJ/mol

---

### Mg14CdAl
Space group Amm2 (No. 38), 32 atoms in the conventional cell
Cell: a = 10.214 Å, b = 6.345 Å, c = 10.865 Å
Mg ×2 at 0.0000 0.5000 0.6651; neighbours 12 Mg at 3.13–3.20 Å
Mg ×2 at 0.0000 0.0000 0.6649; neighbours 12 Mg at 3.13–3.20 Å
Mg ×4 at 0.5000 0.2497 0.9138; neighbours 8 Mg at 3.09–3.18 Å, 2 Al at 3.10–3.19 Å, 2 Cd at 3.11–3.18 Å
Mg ×4 at 0.0000 0.2505 0.9168; neighbours 12 Mg at 3.13–3.21 Å
Mg ×8 at 0.2584 0.2486 0.0848; neighbours 1 Al at 3.07 Å, 1 Cd at 3.07 Å, 10 Mg at 3.09–3.21 Å
Mg ×4 at 0.2529 0.5000 0.8326; neighbours 1 Al at 3.09 Å, 11 Mg at 3.11–3.17 Å
Mg ×4 at 0.2513 0.0000 0.8331; neighbours 1 Cd at 3.11 Å, 11 Mg at 3.12–3.17 Å
Al ×2 at 0.5000 0.5000 0.6688; neighbours 10 Mg at 3.07–3.19 Å, 2 Cd at 3.17 Å
Cd ×2 at 0.5000 0.0000 0.6679; neighbours 10 Mg at 3.07–3.18 Å, 2 Al at 3.17 Å
Volume 352.1 Å³ per formula unit, formation energy 0 kJ/mol

---

### Mg6CdAl
Space group Amm2 (No. 38), 16 atoms in the conventional cell
Cell: a = 5.100 Å, b = 6.202 Å, c = 10.790 Å
Mg ×4 at 0.5000 0.2518 0.0870; neighbours 8 Mg at 3.08–3.17 Å, 2 Cd at 3.08 Å, 2 Al at 3.09–3.13 Å
Mg ×2 at 0.5000 0.0000 0.3342; neighbours 10 Mg at 3.09–3.13 Å, 2 Al at 3.10 Å
Mg ×4 at 0.0000 0.7464 0.4122; neighbours 8 Mg at 3.06–3.17 Å, 2 Al at 3.07 Å, 2 Cd at 3.11 Å
Mg ×2 at 0.0000 0.0000 0.1659; neighbours 10 Mg at 3.09–3.13 Å, 2 Cd at 3.10 Å
Al ×2 at 0.5000 0.5000 0.3397; neighbours 10 Mg at 3.07–3.13 Å, 2 Cd at 3.20 Å
Cd ×2 at 0.0000 0.5000 0.1613; neighbours 10 Mg at 3.08–3.11 Å, 2 Al at 3.20 Å
Volume 170.6 Å³ per formula unit, formation energy 0 kJ/mol

---

### CdAl22O34
Space group P2_1/m (No. 11), 114 atoms in the conventional cell
Cell: a = 9.646 Å, b = 11.168 Å, c = 11.608 Å, β = 105.24 °
Al ×2 at 0.0000 0.0000 0.0000; neighbours 6 O at 1.88 Å
Al ×4 at 0.6532 0.1249 0.2162; neighbours 6 O at 1.79–2.07 Å
Al ×4 at 0.8999 0.0008 0.2164; neighbours 6 O at 1.79–2.06 Å
Al ×2 at 0.4996 0.2500 0.0005; neighbours 6 O at 1.88 Å
Al ×4 at 0.6499 0.0013 0.9497; neighbours 4 O at 1.79 Å
Al ×4 at 0.5550 0.0003 0.6483; neighbours 4 O at 1.66–1.81 Å
Al ×4 at 0.1490 0.3762 0.2064; neighbours 6 O at 1.80–1.98 Å
Al ×2 at 0.4001 0.2500 0.2123; neighbours 6 O at 1.79–1.99 Å
Al ×2 at 0.1505 0.2500 0.9461; neighbours 4 O at 1.79–1.82 Å
Al ×4 at 0.3495 0.1234 0.7862; neighbours 6 O at 1.80–2.01 Å
Al ×2 at 0.0614 0.2500 0.6469; neighbours 4 O at 1.73–1.76 Å
Al ×2 at 0.9486 0.2500 0.3528; neighbours 4 O at 1.74–1.79 Å
Al ×2 at 0.8480 0.2500 0.0480; neighbours 4 O at 1.79 Å
Al ×2 at 0.6008 0.2500 0.7837; neighbours 6 O at 1.80–2.03 Å
Al ×4 at 0.8499 0.3733 0.7814; neighbours 6 O at 1.79–2.10 Å
Cd ×2 at 0.2794 0.2500 0.4597; neighbours 4 O at 2.27–2.46 Å
O ×4 at 0.9101 0.9976 0.7165; neighbours 3 Al at 1.79 Å
O ×4 at 0.7018 0.0020 0.1104; neighbours 4 Al at 1.80–1.99 Å
O ×4 at 0.5455 0.1340 0.8992; neighbours 4 Al at 1.80–2.03 Å
O ×4 at 0.8106 0.9973 0.9001; neighbours 4 Al at 1.79–2.10 Å
O ×2 at 0.4069 0.2500 0.7065; neighbours 3 Al at 1.85 Å
O ×4 at 0.4104 0.9994 0.7138; neighbours 3 Al at 1.76–1.80 Å
O ×4 at 0.6598 0.1244 0.7115; neighbours 3 Al at 1.76–1.80 Å
O ×4 at 0.3380 0.1316 0.2999; neighbours 3 Al at 1.81–1.86 Å, 1 Cd at 2.46 Å
O ×2 at 0.2032 0.2500 0.1086; neighbours 4 Al at 1.82–1.96 Å
O ×4 at 0.4501 0.1328 0.1000; neighbours 4 Al at 1.79–2.07 Å
O ×4 at 0.0458 0.1175 0.8990; neighbours 4 Al at 1.79–2.05 Å
O ×2 at 0.3130 0.2500 0.8979; neighbours 4 Al at 1.80–2.01 Å
O ×2 at 0.9087 0.2500 0.7038; neighbours 3 Al at 1.76–1.82 Å
O ×4 at 0.1607 0.1236 0.7113; neighbours 3 Al at 1.76–1.80 Å
O ×2 at 0.0606 0.2500 0.4975; neighbours 2 Al at 1.73 Å, 1 Cd at 2.27 Å
O ×4 at 0.8429 0.3742 0.2927; neighbours 3 Al at 1.75–1.81 Å
O ×2 at 0.0955 0.2500 0.2852; neighbours 3 Al at 1.79–1.83 Å, 1 Cd at 2.32 Å
O ×2 at 0.6880 0.2500 0.0993; neighbours 4 Al at 1.79–2.04 Å
O ×4 at 0.9528 0.3817 0.0983; neighbours 4 Al at 1.79–2.06 Å
O ×2 at 0.7997 0.2500 0.8871; neighbours 4 Al at 1.80–1.99 Å
O ×2 at 0.4117 0.7500 0.7165; neighbours 3 Al at 1.79 Å
O ×2 at 0.5000 0.5000 0.5000; neighbours 2 Al at 1.66 Å
Volume 603.2 Å³ per formula unit, formation energy -18455 kJ/mol